Polymorphs of Co2As2O7 (calculated, machine-learned potential, ±1.7 kcal/mol)

1) P1, 128.6 Å³ per formula unit, energy above the lowest 1.2 kcal/mol; a = 4.748 Å, b = 5.355 Å, c = 5.360 Å, α = 105.1 °, β = 97.3 °, γ = 97.4 °
   Co: 6 O at 2.05–2.24 Å
   As: 4 O at 1.66–1.72 Å
   O: 1 to 2 As at 1.66–1.72 Å, 0 to 2 Co at 2.05–2.24 Å

2) P-1, 128.4 Å³ per formula unit, energy above the lowest 1.1 kcal/mol; a = 6.493 Å, b = 6.690 Å, c = 6.693 Å, α = 79.1 °, β = 70.3 °, γ = 70.3 °
   Co: 6 O at 2.06–2.23 Å
   As: 4 O at 1.66–1.73 Å
   O: 1 to 2 As at 1.66–1.73 Å, 0 to 2 Co at 2.06–2.23 Å

3) P-1, 128.4 Å³ per formula unit, energy above the lowest 0.0 kcal/mol; a = 5.314 Å, b = 7.632 Å, c = 16.016 Å, α = 82.7 °, β = 88.3 °, γ = 85.2 °
   Co: 6 O at 1.97–2.35 Å
   As: 4 O at 1.63–1.75 Å
   O: 1 to 2 As at 1.63–1.75 Å, 0 to 2 Co at 1.97–2.35 Å

4) Cm, 128.6 Å³ per formula unit, energy above the lowest 1.2 kcal/mol; a = 6.511 Å, b = 8.509 Å, c = 4.747 Å, β = 102.1 °
   Co: 6 O at 2.05–2.22 Å
   As: 4 O at 1.67–1.72 Å
   O: 1 to 2 As at 1.67–1.72 Å, 0 to 2 Co at 2.05–2.22 Å